# Relaxed crystal structures (calculated, ±1.2 kcal/mol per atom)

Cs2RbGaI6
Space group Fm-3m (No. 225), 40 atoms in the conventional cell
Cell: a = 12.213 Å
Cs ×8 at 0.7500 0.2500 0.2500
Rb ×4 at 0.0000 0.0000 0.5000
Ga ×4 at 0.5000 0.0000 0.5000
I ×24 at 0.7253 0.0000 0.5000
Volume 455.4 Å³ per formula unit, formation energy −279 kcal/mol
Same arrangement of atoms: Cs2RbYF6, Cs2RbScBr6, Ba2HfUO6, Ba2NdIrO6

CsFe2Se3
Space group Cmcm (No. 63), 24 atoms in the conventional cell
Cell: a = 9.798 Å, b = 11.804 Å, c = 5.653 Å
Cs ×4 at 0.0000 0.1639 0.7500
Fe ×8 at 0.6440 0.0000 0.0000
Se ×4 at 0.0000 0.6202 0.7500
Se ×8 at 0.7745 0.8850 0.7500
Volume 163.4 Å³ per formula unit, formation energy −99 kcal/mol

ErOsGa3
Space group Pm-3m (No. 221), 15 atoms in the conventional cell
Cell: a = 6.339 Å
Er ×3 at 0.5000 0.0000 0.0000
Ga ×8 at 0.2875 0.2875 0.2875
Ga ×1 at 0.0000 0.0000 0.0000
Os ×3 at 0.0000 0.5000 0.5000
Volume 84.9 Å³ per formula unit, formation energy −65 kcal/mol
Same arrangement of atoms: GdRuGa3, TmRuGa3, DyRuGa3, GdOsGa3

BeH2O2
Space group P2_1 (No. 4), 60 atoms in the conventional cell
Cell: a = 7.885 Å, b = 5.138 Å, c = 12.118 Å, β = 102.35 °
Be ×2 at 0.1571 0.1240 0.1337
Be ×2 at 0.0542 0.5886 0.2130
Be ×2 at 0.1905 0.8508 0.6806
Be ×2 at 0.7464 0.8168 0.2296
Be ×2 at 0.5970 0.7108 0.9919
Be ×2 at 0.4046 0.7603 0.5040
H ×2 at 0.9451 0.8860 0.1103
H ×2 at 0.9149 0.8410 0.4833
H ×2 at 0.9201 0.3342 0.0857
H ×2 at 0.1255 0.6604 0.4236
H ×2 at 0.4232 0.0206 0.1730
H ×2 at 0.3015 0.5563 0.9283
H ×2 at 0.5788 0.4426 0.1254
H ×2 at 0.4767 0.6682 0.2514
H ×2 at 0.6593 0.5768 0.4010
H ×2 at 0.9650 0.0465 0.2809
H ×2 at 0.5299 0.9420 0.3820
H ×2 at 0.8978 0.7722 0.5341
O ×2 at 0.0651 0.8725 0.1537
O ×2 at 0.0416 0.3695 0.1121
O ×2 at 0.4441 0.3127 0.7448
O ×2 at 0.3458 0.1492 0.1260
O ×2 at 0.2303 0.5315 0.3055
O ×2 at 0.2206 0.7261 0.3928
O ×2 at 0.1260 0.0739 0.7410
O ×2 at 0.3139 0.8936 0.5981
O ×2 at 0.1484 0.5659 0.7022
O ×2 at 0.5704 0.4179 0.0458
O ×2 at 0.5218 0.9753 0.4605
O ×2 at 0.7279 0.8759 0.0882
Volume 40.0 Å³ per formula unit, formation energy −196 kcal/mol

PrAuSn
Space group P6_3mc (No. 186), 6 atoms in the conventional cell
Cell: a = 4.688 Å, c = 7.592 Å
Pr ×2 at 0.0000 0.0000 0.2515
Sn ×2 at 0.6667 0.3333 0.9729
Au ×2 at 0.3333 0.6667 0.0579
Volume 72.3 Å³ per formula unit, formation energy −66 kcal/mol
Same arrangement of atoms: TbAuSn, DyPdSb, TmAgSn, EuHgSn

LiNiPO4
Space group C2 (No. 5), 28 atoms in the conventional cell
Cell: a = 9.646 Å, b = 4.650 Å, c = 6.404 Å, β = 102.68 °
Li ×2 at 0.5000 0.4834 0.5000
Li ×2 at 0.0000 0.9665 0.0000
Ni ×4 at 0.1334 0.5304 0.7065
P ×4 at 0.1791 0.5026 0.2237
O ×4 at 0.1648 0.0985 0.6895
O ×4 at 0.0842 0.6131 0.3765
O ×4 at 0.1299 0.6316 0.0034
O ×4 at 0.1660 0.1746 0.2244
Volume 70.1 Å³ per formula unit, formation energy −357 kcal/mol

LiCeSi2
Space group Pnma (No. 62), 16 atoms in the conventional cell
Cell: a = 7.746 Å, b = 3.846 Å, c = 10.525 Å
Li ×4 at 0.9955 0.2500 0.8912
Ce ×4 at 0.1376 0.2500 0.3652
Si ×4 at 0.2289 0.2500 0.0714
Si ×4 at 0.6642 0.2500 0.8205
Volume 78.4 Å³ per formula unit, formation energy −59 kcal/mol

YbTiO3
Space group R-3 (No. 148), 30 atoms in the conventional cell
Cell: a = 5.433 Å, c = 14.216 Å
Yb ×6 at 0.6667 0.3333 0.6935
Ti ×6 at 0.3333 0.6667 0.8183
O ×18 at 0.0184 0.3084 0.7545
Volume 60.6 Å³ per formula unit, formation energy −384 kcal/mol
Same arrangement of atoms: CoSnO3, MgPmSe3, MgDyS3, MgCeS3